# CoAlO3 polymorphs (computed, ±3 kJ/mol)

A) R-3, 42.2 Å³ per formula unit, energy above the lowest 0.0 kJ/mol
   Al: 6 O at 1.84–1.97 Å
   Co: 6 O at 1.90 Å
   O: 2 Al at 1.84–1.97 Å, 2 Co at 1.90 Å
B) Pna2_1, 41.0 Å³ per formula unit, energy above the lowest 21.6 kJ/mol
   Al: 6 O at 1.84–1.96 Å
   Co: 6 O at 1.87–1.98 Å
   O: 2 Al at 1.88–1.96 Å, 2 Co at 1.90–1.94 Å
   O: 2 Al at 1.84–1.95 Å, 2 Co at 1.87–1.93 Å
   O: 2 Al at 1.88–1.93 Å, 2 Co at 1.91–1.98 Å
C) P6_3/mmc, 46.7 Å³ per formula unit, energy above the lowest 116.9 kJ/mol
   Al: 6 O at 1.99 Å
   Co: 5 O at 1.77–1.96 Å
   O: 1 Co at 1.96 Å, 3 Al at 1.99 Å
   O: 3 Co at 1.77 Å
D) P6_3cm, 45.6 Å³ per formula unit, energy above the lowest 116.2 kJ/mol
   Al: 6 O at 1.95–2.01 Å
   Al: 7 O at 1.93–2.20 Å
   Co: 5 O at 1.80–1.92 Å
   O: 3 Co at 1.80 Å
   O: 3 Co at 1.82 Å, 1 Al at 2.20 Å
   O: 1 Co at 1.89 Å, 3 Al at 1.95–2.08 Å
   O: 1 Co at 1.92 Å, 3 Al at 1.93–2.01 Å

* * *

# CoAs polymorphs (±0.3 kcal/mol)

A) Pnma, 26.5 Å³ per formula unit, relative energy 0.0 kcal/mol; a = 5.263 Å, b = 3.469 Å, c = 5.808 Å
   Co (0.998, 0.750, 0.301): 6 As at 2.30–2.48 Å, 4 Co at 2.70–2.89 Å
   As (0.301, 0.750, 0.587): 6 Co at 2.30–2.48 Å
B) P6_3/mmc, 27.3 Å³ per formula unit, relative energy 1.4 kcal/mol; a = 3.551 Å, c = 5.006 Å
   Co (0.000, 0.000, 0.500): 6 As at 2.40 Å, 2 Co at 2.50 Å
   As (0.667, 0.333, 0.250): 6 Co at 2.40 Å

* * *

# CoAs2 polymorphs (±7 meV/atom)

A) P2_1/c, 45.7 Å³ per formula unit, energy above the lowest 0 meV/atom; a = 5.883 Å, b = 5.840 Å, c = 5.930 Å, β = 116.2 °
   Co (0.729, 0.000, 0.716): 6 As at 2.31–2.40 Å, 1 Co at 2.78 Å
   As (0.658, 0.365, 0.824): 3 Co at 2.31 Å, 1 As at 2.46 Å
   As (0.845, 0.633, 0.634): 3 Co at 2.37–2.40 Å, 1 As at 2.46 Å

B) Pnnm, 45.8 Å³ per formula unit, energy above the lowest 21 meV/atom; a = 5.092 Å, b = 5.857 Å, c = 3.069 Å
   Co (0.000, 0.000, 0.500): 6 As at 2.34–2.36 Å, 2 Co at 3.07 Å
   As (0.185, 0.635, 0.500): 3 Co at 2.34–2.36 Å, 1 As at 2.46 Å